Mixtures of solids and their lowest-energy products at 0 K (computed, from a machine-learned potential)

PdSe + Ga2Se3: no products of lower energy found

12 NiS + 6 Pb = 3 Ni3S2 + 4 PbS + Ni3Pb2S2
Formation energies (kJ/mol): NiS -92; Pb 0; Ni3S2 -223; PbS -96; Ni3Pb2S2 -266.
ΔE = 3×(-223) + 4×(-96) + 1×(-266) − 12×(-92) − 6×(0) = -215 ± 100 kJ/mol